# Crystal structure (calculated, machine-learned potential, ±0.05 eV per atom)

Mg2CeNi
Space group F-43m (No. 216), 16 atoms in the conventional cell
Cell: a = 6.895 Å
Ce ×4 at 0.0000 0.5000 0.5000; neighbours 4 Ni at 2.99 Å, 10 Mg at 2.99–3.45 Å, 12 Ce at 4.88 Å
Mg ×4 at 0.2500 0.7500 0.7500; neighbours 4 Mg at 2.99 Å, 4 Ce at 2.99 Å
Mg ×4 at 0.0000 0.0000 0.5000; neighbours 4 Mg at 2.99 Å, 4 Ni at 2.99 Å, 6 Ce at 3.45 Å
Ni ×4 at 0.7500 0.2500 0.2500; neighbours 4 Mg at 2.99 Å, 4 Ce at 2.99 Å
Volume 81.9 Å³ per formula unit, formation energy -0.37 eV per formula unit
Same arrangement of atoms: CeCuCd2

* * *

# CeNiSi polymorphs (±0.5 kcal/mol)

a) P-6m2, 57.4 Å³ per formula unit, relative energy 1.3 kcal/mol
   Ce: 6 Si at 3.08 Å, 6 Ni at 3.08 Å, 8 Ce at 3.97–4.09 Å
   Si: 3 Ni at 2.36 Å, 6 Ce at 3.08 Å
   Ni: 3 Si at 2.36 Å, 6 Ce at 3.08 Å

b) I4_1md, 57.8 Å³ per formula unit, relative energy 0.0 kcal/mol
   Ce: 6 Ni at 3.06–3.12 Å, 6 Si at 3.09–3.11 Å, 8 Ce at 4.05 Å
   Si: 3 Ni at 2.33–2.36 Å, 6 Ce at 3.09–3.11 Å
   Ni: 3 Si at 2.33–2.36 Å, 6 Ce at 3.06–3.12 Å

* * *

# Mg6CeNi polymorphs (±1.2 kcal/mol)

a) Amm2, 184.7 Å³ per formula unit, relative energy 0.0 kcal/mol; a = 4.874 Å, b = 5.821 Å, c = 13.024 Å
   Ce (0.500, 0.000, 0.698): 2 Ni at 3.10 Å, 14 Mg at 3.21–3.96 Å, 2 Ce at 4.87 Å
   Mg (0.500, 0.750, 0.443): 1 Ni at 2.68 Å, 8 Mg at 2.91–3.51 Å, 2 Ce at 3.50–3.63 Å
   Mg (0.000, 0.744, 0.578): 6 Mg at 2.84–3.19 Å, 2 Ni at 2.86 Å, 2 Ce at 3.26 Å
   Mg (0.000, 0.000, 0.285): 8 Mg at 3.04–3.51 Å, 2 Ni at 3.29 Å, 4 Ce at 3.96 Å
   Mg (0.000, 0.500, 0.359): 8 Mg at 3.04–3.19 Å, 2 Ce at 3.21 Å
   Ni (0.500, 0.500, 0.615): 8 Mg at 2.68–3.29 Å, 2 Ce at 3.10 Å
b) Amm2, 182.1 Å³ per formula unit, relative energy 1.9 kcal/mol; a = 4.719 Å, b = 6.133 Å, c = 12.586 Å
   Ce (0.500, 0.500, 0.711): 2 Ni at 3.11 Å, 14 Mg at 3.13–4.05 Å, 2 Ce at 4.72 Å
   Mg (0.000, 0.748, 0.557): 1 Ni at 2.80 Å, 8 Mg at 2.87–3.52 Å, 2 Ce at 3.41 Å
   Mg (0.000, 0.000, 0.805): 10 Mg at 3.13–3.52 Å, 2 Ni at 3.18 Å, 4 Ce at 4.05 Å
   Mg (0.500, 0.251, 0.928): 7 Mg at 2.87–3.21 Å, 2 Ni at 2.90 Å, 2 Ce at 3.13–3.88 Å
   Mg (0.500, 0.000, 0.642): 8 Mg at 3.01–3.13 Å, 2 Ce at 3.19 Å
   Ni (0.000, 0.500, 0.872): 8 Mg at 2.80–3.18 Å, 2 Ce at 3.11 Å

* * *

# Crystal structures (±0.03 eV per atom)

### ZnCe2Se2O2
Space group Ibam (No. 72), 140 atoms in the conventional cell
Cell: a = 5.634 Å, b = 17.640 Å, c = 28.181 Å
Ce ×16 at 0.7433 0.1809 0.2001; neighbours 4 O at 2.33 Å, 4 Se at 3.26–3.30 Å
Ce ×16 at 0.7725 0.1814 0.4000; neighbours 4 O at 2.32–2.34 Å, 4 Se at 3.25–3.33 Å
Ce ×8 at 0.2764 0.1802 0.5000; neighbours 4 O at 2.34 Å, 4 Se at 3.25–3.31 Å
Zn ×8 at 0.0000 0.0000 0.5559; neighbours 4 Se at 2.47–2.49 Å
Zn ×8 at 0.5000 0.0000 0.6522; neighbours 4 Se at 2.47 Å
Zn ×4 at 0.0000 0.0000 0.7500; neighbours 4 Se at 2.48 Å
Se ×16 at 0.7542 0.9148 0.2003; neighbours 2 Zn at 2.48 Å, 4 Ce at 3.27–3.30 Å
Se ×16 at 0.7354 0.9147 0.3991; neighbours 2 Zn at 2.47 Å, 4 Ce at 3.25–3.33 Å
Se ×8 at 0.2168 0.9151 0.5000; neighbours 2 Zn at 2.49 Å, 4 Ce at 3.25–3.31 Å
O ×8 at 0.0000 0.2475 0.7500; neighbours 4 Ce at 2.33 Å
O ×16 at 0.9862 0.7474 0.3499; neighbours 4 Ce at 2.33 Å
O ×16 at 0.4738 0.7500 0.4499; neighbours 4 Ce at 2.32–2.34 Å
Volume 140.0 Å³ per formula unit, formation energy -18.83 eV per formula unit

### CeSiO4
Space group I4_1/amd (No. 141), 24 atoms in the conventional cell, origin choice 2
Cell: a = 6.933 Å, c = 6.182 Å
Ce ×4 at 0.5000 0.2500 0.6250; neighbours 8 O at 2.28–2.39 Å
Si ×4 at 0.0000 0.7500 0.6250; neighbours 4 O at 1.63 Å
O ×16 at 0.8206 0.7500 0.4550; neighbours 1 Si at 1.63 Å, 2 Ce at 2.28–2.39 Å
Volume 74.3 Å³ per formula unit, formation energy -20.86 eV per formula unit
Same arrangement of atoms: ErVO4, ScVO4, PrAsO4, LuAsO4

### Ce4SmO10
Space group I4/m (No. 87), 30 atoms in the conventional cell
Cell: a = 8.526 Å, c = 5.386 Å
Ce ×8 at 0.4000 0.7998 0.0000; neighbours 8 O at 2.33 Å
Sm ×2 at 0.0000 0.0000 0.0000; neighbours 8 O at 2.34 Å
O ×4 at 0.5000 0.0000 0.2500; neighbours 4 Ce at 2.34 Å
O ×16 at 0.3996 0.2994 0.7507; neighbours 3 Ce at 2.33 Å, 1 Sm at 2.34 Å
Volume 195.8 Å³ per formula unit, formation energy -54.37 eV per formula unit
Same arrangement of atoms: YTh4O10, BiU4O10

### Ce9SmO20
Space group P-1 (No. 2), 30 atoms in the conventional cell
Cell: a = 6.598 Å, b = 7.624 Å, c = 8.527 Å, α = 102.90 °, β = 97.40 °, γ = 106.77 °
Ce ×2 at 0.8004 0.6004 0.6005; neighbours 8 O at 2.33 Å
Ce ×2 at 0.6005 0.2010 0.2012; neighbours 8 O at 2.33 Å
Ce ×1 at 0.0000 0.5000 0.0000; neighbours 8 O at 2.33 Å
Ce ×2 at 0.8001 0.0997 0.6004; neighbours 8 O at 2.33 Å
Ce ×2 at 0.6002 0.6998 0.2003; neighbours 8 O at 2.32–2.34 Å
Sm ×1 at 0.0000 0.0000 0.0000; neighbours 8 O at 2.34 Å
O ×2 at 0.8497 0.3251 0.4505; neighbours 4 Ce at 2.33 Å
O ×2 at 0.6494 0.9256 0.0498; neighbours 1 Sm at 2.34 Å, 3 Ce at 2.34 Å
O ×2 at 0.9488 0.7738 0.1504; neighbours 3 Ce at 2.32 Å, 1 Sm at 2.34 Å
O ×2 at 0.4497 0.5243 0.6498; neighbours 4 Ce at 2.33 Å
O ×2 at 0.8502 0.8250 0.4500; neighbours 4 Ce at 2.33 Å
O ×2 at 0.6493 0.4244 0.0500; neighbours 4 Ce at 2.33 Å
O ×2 at 0.7501 0.3748 0.7502; neighbours 4 Ce at 2.33 Å
O ×2 at 0.2516 0.1258 0.2514; neighbours 3 Ce at 2.33 Å, 1 Sm at 2.35 Å
O ×2 at 0.9496 0.2765 0.1509; neighbours 3 Ce at 2.33 Å, 1 Sm at 2.35 Å
O ×2 at 0.4497 0.0253 0.6500; neighbours 4 Ce at 2.33 Å
Volume 391.6 Å³ per formula unit, formation energy -111.46 eV per formula unit

### Ce3SnO8
Space group P4/mmm (No. 123), 12 atoms in the conventional cell
Cell: a = 3.752 Å, c = 10.655 Å
Ce ×2 at 0.5000 0.5000 0.7549; neighbours 8 O at 2.31 Å
Ce ×1 at 0.0000 0.0000 0.5000; neighbours 8 O at 2.32 Å
Sn ×1 at 0.0000 0.0000 0.0000; neighbours 8 O at 2.25 Å
O ×4 at 0.5000 0.0000 0.3724; neighbours 4 Ce at 2.31 Å
O ×4 at 0.0000 0.5000 0.1160; neighbours 2 Sn at 2.25 Å, 2 Ce at 2.33 Å
Volume 150.0 Å³ per formula unit, formation energy -38.57 eV per formula unit

### Sr2CeSnO6
Space group Fm-3m (No. 225), 40 atoms in the conventional cell
Cell: a = 8.413 Å
Sr ×8 at 0.2500 0.2500 0.7500; neighbours 12 O at 2.98 Å
Ce ×4 at 0.0000 0.5000 0.0000; neighbours 6 O at 2.18 Å
Sn ×4 at 0.5000 0.5000 0.0000; neighbours 6 O at 2.03 Å
O ×24 at 0.2589 0.5000 0.0000; neighbours 1 Sn at 2.03 Å, 1 Ce at 2.18 Å, 4 Sr at 2.98 Å
Volume 148.9 Å³ per formula unit, formation energy -29.85 eV per formula unit
Same arrangement of atoms: Rb2CuMoI6, Rb2LiSmCl6, Cs2AgYI6, RbK2SbBr6

### Sr2CeSnO6
Space group Pn-3 (No. 201), 40 atoms in the conventional cell, origin choice 2
Cell: a = 8.351 Å
Sr ×2 at 0.2500 0.2500 0.2500; neighbours 12 O at 2.95 Å
Sr ×6 at 0.7500 0.7500 0.2500; neighbours 12 O at 2.53–3.37 Å
Ce ×4 at 0.5000 0.5000 0.5000; neighbours 6 O at 2.21 Å
Sn ×4 at 0.0000 0.0000 0.0000; neighbours 6 O at 2.05 Å
O ×24 at 0.9675 0.0387 0.2407; neighbours 1 Sn at 2.05 Å, 1 Ce at 2.21 Å, 4 Sr at 2.53–3.37 Å
Volume 145.6 Å³ per formula unit, formation energy -30.37 eV per formula unit
Same arrangement of atoms: Sr2GdNbO6, Ba2CePrO6, Ba2LaBiO6, Sr2GdSbO6

### Sr2CeVO6
Space group C2/m (No. 12), 20 atoms in the conventional cell
Cell: a = 9.902 Å, b = 5.783 Å, c = 5.830 Å, β = 125.76 °
Sr ×4 at 0.2522 0.5000 0.2633; neighbours 12 O at 2.53–3.32 Å
Ce ×2 at 0.5000 0.5000 0.0000; neighbours 6 O at 2.18–2.26 Å
V ×2 at 0.5000 0.0000 0.5000; neighbours 6 O at 1.86–1.99 Å
O ×8 at 0.9556 0.2603 0.6919; neighbours 1 V at 1.99 Å, 1 Ce at 2.18 Å, 4 Sr at 2.59–3.20 Å
O ×4 at 0.7756 0.5000 0.1963; neighbours 1 V at 1.86 Å, 1 Ce at 2.26 Å, 4 Sr at 2.53–3.32 Å
Volume 135.5 Å³ per formula unit, formation energy -31.89 eV per formula unit

* * *

# Lowest-energy products of mixtures of solids, 0 K

CeO2 + GeO2: no products of lower energy found

3 RuTe2 + 4 Y = 3 Ru + 2 Y2Te3
Formation energies (eV): RuTe2 -1.309; Y 0.000; Ru 0.000; Y2Te3 -8.413.
ΔE = 3×(0.000) + 2×(-8.413) − 3×(-1.309) − 4×(0.000) ≈ -12.90 ± 0.5 eV

TlF3 + 3 CsF = Cs3TlF6
Formation energies (eV): TlF3 -7.610; CsF -5.755; Cs3TlF6 -25.907.
ΔE = 1×(-25.907) − 1×(-7.610) − 3×(-5.755) ≈ -1.03 ± 0.07 eV

ErF3 + MnF2: no products of lower energy found

NH3 + 2 Y = YH3 + YN
Formation energies (eV): NH3 -1.23; Y 0.00; YH3 -2.77; YN -3.85.
ΔE = 1×(-2.77) + 1×(-3.85) − 1×(-1.23) − 2×(0.00) = -5.39 ± 0.5 eV

32 NbBr5 + 40 Ti = 17 Nb + 5 Nb3Br8 + 40 TiBr3
Formation energies (eV): NbBr5 -5.5487; Ti 0.0000; Nb 0.0000; Nb3Br8 -11.9353; TiBr3 -5.5983.
ΔE = 17×(0.0000) + 5×(-11.9353) + 40×(-5.5983) − 32×(-5.5487) − 40×(0.0000) ≈ -106.05 ± 0.8 eV

5 Tb2Te3 + 10 Y = 10 TbTe + Y8Te3 + 2 YTe
Formation energies (eV): Tb2Te3 -8.1573; Y 0.0000; TbTe -3.1174; Y8Te3 -9.6959; YTe -3.0716.
ΔE = 10×(-3.1174) + 1×(-9.6959) + 2×(-3.0716) − 5×(-8.1573) − 10×(0.0000) ≈ -6.23 ± 1.3 eV

3 AgI + Ho = 3 Ag + HoI3
Formation energies (eV): AgI -0.646; Ho 0.000; Ag 0.000; HoI3 -6.020.
ΔE = 3×(0.000) + 1×(-6.020) − 3×(-0.646) − 1×(0.000) ≈ -4.08 ± 0.14 eV

YF3 + Cr: no products of lower energy found

CeS2 + Tm = CeS + TmS
Formation energies (eV): CeS2 -6.35; Tm 0.00; CeS -4.75; TmS -4.49.
ΔE = 1×(-4.75) + 1×(-4.49) − 1×(-6.35) − 1×(0.00) = -2.89 ± 0.14 eV

* * *

Ce2O3 + 2 Gd → 2 Ce + Gd2O3
Formation energies (kJ/mol): Ce2O3 -1810; Gd 0; Ce 0; Gd2O3 -1839.
ΔE = 2×(0) + 1×(-1839) − 1×(-1810) − 2×(0) = -29 ± 13 kJ/mol

2 TiF4 + Cr → CrF2 + 2 TiF3
Formation energies (kJ/mol): TiF4 -1672.3; Cr 0.0; CrF2 -779.8; TiF3 -1386.1.
ΔE = 1×(-779.8) + 2×(-1386.1) − 2×(-1672.3) − 1×(0.0) ≈ -207 ± 20 kJ/mol

* * *

CeO2 + MoO2: no products of lower energy found
Rh2Se3 + EuSe: no products of lower energy found
PdSe2 + EuSe: no products of lower energy found
2 TaF5 + 5 V ⟶ 2 Ta + 5 VF2   -98 ± 8 kcal/mol
ZrF4 + CeF4: no products of lower energy found
TcF4 + 2 Zn ⟶ Tc + 2 ZnF2   -135 ± 3 kcal/mol
LuF3 + U: no products of lower energy found
2 Bi2Se3 + 5 Ir ⟶ IrSe2 + 4 BiIrSe   -41 ± 13 kcal/mol
3 PaCl5 + 5 Ce ⟶ 3 Pa + 5 CeCl3   -413 ± 10 kcal/mol
RuO2 + OsO2: no products of lower energy found

* * *

6 Ce2O3 + 3 ZnO ⟶ 3 Zn + Ce5O9 + Ce7O12   −38 ± 16 kcal/mol
2 FeS + SiS2 ⟶ Fe2SiS4   −8 ± 4 kcal/mol
3 ZnO + 2 La ⟶ 3 Zn + La2O3   −176 ± 4 kcal/mol
CdF2 + AsF3: no products of lower energy found
3 PtTe2 + 4 U ⟶ UPt3 + 3 UTe2   −217 ± 11 kcal/mol
BaF2 + CdF2: no products of lower energy found
2 GeSe2 + 5 Ce2Se3 ⟶ 2 Ge + Ce10Se19   −10 ± 30 kcal/mol
Nb2O5 + Os: no products of lower energy found
2 AsCl5 + 5 Zn ⟶ 2 As + 5 ZnCl2   −338 ± 8 kcal/mol
La2S3 + SrS ⟶ SrLa2S4   −3 ± 4 kcal/mol

* * *

# Solid-state reactions, energies at 0 K

5 CeO2 + Gd2O3 = Ce5Gd2O13   17 ± 8 kcal/mol
EuS + Bi2S3 = EuBi2S4   0 ± 4 kcal/mol
2 CsI + LiI = Cs2LiI3   0 ± 1 kcal/mol
2 ZrF4 + 5 NaF = Na5Zr2F13   -39 ± 3 kcal/mol
Cs2O + BaO = Cs2BaO2   6 ± 1.9 kcal/mol
3 MoO3 + H2O = Mo3H2O10   14 ± 11 kcal/mol
3 ThF4 + TlF = TlTh3F13   -20 ± 3 kcal/mol
PuO2 + 2 I2O5 = PuI4O12   -18 ± 7 kcal/mol

* * *

# Lowest-energy products of mixtures of solids, 0 K

CeO2 + Li2O: no products of lower energy found

Tb2Te3 + Tl: no products of lower energy found

SrF2 + Eu: no products of lower energy found